## Lowest-energy products of mixtures of solids, 0 K (calculated, machine-learned potential)

RuO2 + Tl2O3: no products of lower energy found
AsF5 + TiF4: no products of lower energy found
ThS2 + In: no products of lower energy found
HfF4 + W: no products of lower energy found
US3 + As2S3: no products of lower energy found
RuSe2 + Cr2Se3: no products of lower energy found

3 RuO2 + 4 Eu ⟶ 3 Ru + 2 Eu2O3   -24.90 ± 0.3 eV
Np2O5 + Cd ⟶ CdO + 2 NpO2   -2.18 ± 0.16 eV
PaCl5 + Ru: no products of lower energy found
NiF2 + Ru: no products of lower energy found
CdS + 2 Cs ⟶ Cd + Cs2S   -2.14 ± 0.14 eV
ZnS + Ga: no products of lower energy found
ZrI4 + CrI3: no products of lower energy found
HfS2 + Cr: no products of lower energy found
Bi2O3 + Sm2O3: no products of lower energy found
Nd2S3 + TiS2: no products of lower energy found

## RuO2 polymorphs (±1.9 kJ/mol)

1) Fm-3m, 27.1 Å³ per formula unit, relative energy 25.5 kJ/mol
   Ru: 8 O at 2.07 Å
   O: 4 Ru at 2.07 Å
2) Pa-3, 28.0 Å³ per formula unit, relative energy 17.5 kJ/mol
   Ru: 6 O at 1.97 Å
   O: 3 Ru at 1.97 Å
3) P4_2/mnm, 30.8 Å³ per formula unit, relative energy 0.0 kJ/mol
   Ru: 6 O at 1.93–1.97 Å
   O: 3 Ru at 1.93–1.97 Å

## Bond lengths by coordination number

bond  neighbours  average length, median (Å)  average length, middle 80% (Å)  crystals  example
Ru–O  4           1.77                        1.72–1.98                       22        RuO4
Ru–O  5           1.95                        1.79–2.02                       18        BaHgRuO5
Ru–O  6           1.98                        1.94–2.04                       388       SrCu3Ru4O12